## Relaxed crystal structures (calculated, ±0.05 eV per atom)

### Hf7As4
Space group C2/m (No. 12), 44 atoms in the conventional cell
Cell: a = 16.021 Å, b = 3.586 Å, c = 14.917 Å, β = 104.11 °
Hf ×2; neighbours 4 As at 2.66–2.91 Å, 10 Hf at 3.07–3.59 Å
Hf ×2; neighbours 4 As at 2.76–2.79 Å, 10 Hf at 3.07–3.59 Å
Hf ×4; neighbours 5 As at 2.75–3.38 Å, 11 Hf at 3.07–3.80 Å
Hf ×4; neighbours 4 As at 2.67–2.93 Å, 10 Hf at 3.05–3.59 Å
Hf ×4; neighbours 5 As at 2.62–2.76 Å, 10 Hf at 3.05–3.70 Å
Hf ×4; neighbours 5 As at 2.73–3.03 Å, 11 Hf at 3.25–3.80 Å
Hf ×4; neighbours 5 As at 2.68–2.73 Å, 10 Hf at 3.07–3.77 Å
Hf ×4; neighbours 5 As at 2.74–2.99 Å, 12 Hf at 3.14–3.77 Å
As ×4; neighbours 9 Hf at 2.72–3.03 Å
As ×4; neighbours 9 Hf at 2.67–3.38 Å
As ×4; neighbours 8 Hf at 2.73–2.78 Å
As ×4; neighbours 7 Hf at 2.62–2.75 Å
Volume 207.8 Å³ per formula unit, formation energy -11.21 eV per formula unit

### La3Mo4SiO14
Space group P2_1/c (No. 14), 88 atoms in the conventional cell
Cell: a = 5.603 Å, b = 17.658 Å, c = 12.310 Å, β = 116.72 °
La ×4; neighbours 11 O at 2.43–3.30 Å
La ×4; neighbours 10 O at 2.45–2.89 Å
La ×4; neighbours 8 O at 2.35–2.72 Å
Si ×4; neighbours 4 O at 1.61–1.64 Å
Mo ×4; neighbours 6 O at 1.93–2.15 Å, 2 Mo at 2.53 Å
Mo ×4; neighbours 6 O at 1.97–2.12 Å, 2 Mo at 2.53 Å
Mo ×4; neighbours 6 O at 1.99–2.12 Å, 2 Mo at 2.54 Å
Mo ×4; neighbours 6 O at 1.95–2.11 Å, 1 Mo at 2.47 Å
O ×4; neighbours 3 Mo at 2.01–2.05 Å, 2 La at 2.72–3.24 Å
O ×4; neighbours 1 Si at 1.64 Å, 1 Mo at 2.12 Å, 2 La at 2.50–2.76 Å
O ×4; neighbours 1 Si at 1.64 Å, 1 Mo at 2.12 Å, 2 La at 2.52–2.76 Å
O ×4; neighbours 3 Mo at 2.04–2.08 Å, 1 La at 2.58 Å
O ×4; neighbours 1 Si at 1.61 Å, 4 La at 2.45–3.30 Å
O ×4; neighbours 1 Mo at 1.95 Å, 3 La at 2.35–2.56 Å
O ×4; neighbours 1 Mo at 1.93 Å, 3 La at 2.40–2.53 Å
O ×4; neighbours 2 Mo at 2.09 Å, 2 La at 2.50–2.57 Å
O ×4; neighbours 2 Mo at 2.02 Å, 2 La at 2.43–2.50 Å
O ×4; neighbours 2 Mo at 1.97–1.99 Å, 1 La at 2.50 Å
O ×4; neighbours 2 Mo at 2.01 Å, 2 La at 2.52 Å
O ×4; neighbours 2 Mo at 2.01 Å, 2 La at 2.51–2.54 Å
O ×4; neighbours 1 Si at 1.62 Å, 1 Mo at 2.15 Å, 3 La at 2.67–2.89 Å
O ×4; neighbours 3 Mo at 1.95–2.09 Å
Volume 272.0 Å³ per formula unit, formation energy -63.12 eV per formula unit

### MgFeHO2
Space group Cm (No. 8), 10 atoms in the conventional cell
Cell: a = 5.404 Å, b = 2.902 Å, c = 6.906 Å, β = 108.43 °
Mg ×2; neighbours 3 H at 1.89–1.97 Å, 3 O at 2.15 Å
Fe ×2; neighbours 5 O at 1.86–2.08 Å
H ×2; neighbours 3 Mg at 1.89–1.97 Å
O ×2; neighbours 3 Fe at 1.86–1.94 Å
O ×2; neighbours 2 Fe at 2.08 Å, 3 Mg at 2.15 Å
Volume 51.4 Å³ per formula unit, formation energy -7.05 eV per formula unit

### Au2Xe2Sb3F19
Space group P-1 (No. 2), 26 atoms in the conventional cell
Cell: a = 6.507 Å, b = 8.499 Å, c = 9.188 Å, α = 72.88 °, β = 79.72 °, γ = 68.34 °
Sb ×2; neighbours 6 F at 1.86–1.95 Å
Sb ×1; neighbours 6 F at 1.86–1.94 Å
Au ×2; neighbours 3 F at 2.05–2.20 Å
Xe ×2
F ×1; neighbours 2 Au at 2.05 Å
F ×2; neighbours 1 Sb at 1.95 Å, 1 Au at 2.15 Å
F ×2; neighbours 1 Sb at 1.86 Å
F ×2; neighbours 1 Sb at 1.87 Å
F ×2; neighbours 1 Sb at 1.88 Å
F ×2; neighbours 1 Sb at 1.87 Å
F ×2; neighbours 1 Sb at 1.86 Å
F ×2; neighbours 1 Sb at 1.94 Å, 1 Au at 2.20 Å
F ×2; neighbours 1 Sb at 1.86 Å
F ×2; neighbours 1 Sb at 1.86 Å
Volume 449.9 Å³ per formula unit, formation energy -47.92 eV per formula unit

### YErRh2
Space group Fm-3m (No. 225), 16 atoms in the conventional cell
Cell: a = 6.756 Å
Y ×4; neighbours 8 Rh at 2.93 Å, 6 Er at 3.38 Å
Er ×4; neighbours 8 Rh at 2.93 Å, 6 Y at 3.38 Å
Rh ×8; neighbours 4 Y at 2.93 Å, 4 Er at 2.93 Å, 6 Rh at 3.38 Å
Volume 77.1 Å³ per formula unit, formation energy -3.52 eV per formula unit

### CsGdO2
Space group P6_3/mmc (No. 194), 8 atoms in the conventional cell
Cell: a = 3.571 Å, c = 13.582 Å
Cs ×2; neighbours 6 O at 3.06 Å
Gd ×2; neighbours 6 O at 2.35 Å
O ×4; neighbours 3 Gd at 2.35 Å, 3 Cs at 3.06 Å
Volume 75.0 Å³ per formula unit, formation energy -11.66 eV per formula unit

## Relaxed crystal structures (±0.05 eV/atom)

### NdN3O13
Space group P2_1/c (No. 14), 68 atoms in the conventional cell
Cell: a = 9.152 Å, b = 7.154 Å, c = 15.019 Å, β = 101.20 °
Nd ×4; neighbours 10 O at 2.39–3.12 Å
N ×4; neighbours 3 O at 1.24–1.26 Å
N ×4; neighbours 3 O at 1.19–1.31 Å
N ×4; neighbours 3 O at 1.20–1.28 Å
O ×4; neighbours 1 N at 1.26 Å, 1 Nd at 2.55 Å
O ×4; neighbours 1 N at 1.25 Å, 1 Nd at 2.54 Å
O ×4; neighbours 1 N at 1.24 Å, 1 Nd at 2.51 Å
O ×4; neighbours 1 N at 1.25 Å, 1 Nd at 2.50 Å
O ×4; neighbours 1 N at 1.31 Å, 2 Nd at 2.46–2.52 Å
O ×4; neighbours 1 N at 1.19 Å
O ×4; neighbours 1 N at 1.28 Å, 1 Nd at 2.39 Å
O ×4; neighbours 1 N at 1.28 Å, 1 Nd at 2.40 Å
O ×4; neighbours 1 N at 1.20 Å
O ×4; neighbours 1 O at 1.20 Å
O ×4; neighbours 1 O at 1.20 Å, 1 Nd at 2.75 Å
O ×4; neighbours 1 O at 1.21 Å
O ×4; neighbours 1 O at 1.21 Å, 1 Nd at 3.12 Å
Volume 241.2 Å³ per formula unit, formation energy -0.719 eV/atom

---

### FeGe
Space group P6/mmm (No. 191), 6 atoms in the conventional cell
Cell: a = 4.947 Å, c = 4.066 Å
Fe ×3; neighbours 4 Fe at 2.47 Å, 6 Ge at 2.47 Å
Ge ×1; neighbours 6 Fe at 2.47 Å
Ge ×2; neighbours 6 Fe at 2.48 Å, 3 Ge at 2.86 Å
Volume 28.7 Å³ per formula unit, formation energy -0.066 eV/atom

---

### Li2VO2F
Space group C2 (No. 5), 24 atoms in the conventional cell
Cell: a = 14.950 Å, b = 2.896 Å, c = 5.001 Å, β = 108.73 °
Li ×4; neighbours 4 O at 1.97–2.09 Å, 2 F at 2.03–2.05 Å
Li ×4; neighbours 3 O at 2.01–2.05 Å, 3 F at 2.11–2.13 Å
V ×4; neighbours 5 O at 1.90–2.11 Å, 1 F at 2.10 Å
O ×2; neighbours 4 V at 2.04–2.11 Å, 2 Li at 2.09 Å
O ×2; neighbours 2 V at 1.90 Å, 4 Li at 2.08 Å
O ×4; neighbours 2 V at 1.92–2.01 Å, 4 Li at 1.97–2.05 Å
F ×4; neighbours 5 Li at 2.03–2.13 Å, 1 V at 2.10 Å
Volume 51.3 Å³ per formula unit, formation energy -2.674 eV/atom

---

### LiCeTl2
Space group Fm-3m (No. 225), 16 atoms in the conventional cell
Cell: a = 7.396 Å
Li ×4; neighbours 8 Tl at 3.20 Å, 6 Ce at 3.70 Å
Ce ×4; neighbours 8 Tl at 3.20 Å, 6 Li at 3.70 Å
Tl ×8; neighbours 4 Li at 3.20 Å, 4 Ce at 3.20 Å
Volume 101.1 Å³ per formula unit, formation energy -0.422 eV/atom

---

### Cs4MnZr3P6O24
Space group P2_1 (No. 4), 76 atoms in the conventional cell
Cell: a = 10.312 Å, b = 10.298 Å, c = 10.319 Å, β = 90.05 °
Cs ×2; neighbours 15 O at 3.01–3.73 Å
Cs ×2; neighbours 15 O at 2.93–3.74 Å
Cs ×2; neighbours 15 O at 3.01–3.73 Å
Cs ×2; neighbours 15 O at 2.93–3.78 Å
Zr ×2; neighbours 6 O at 2.04–2.13 Å
Zr ×2; neighbours 6 O at 2.05–2.11 Å
Zr ×2; neighbours 6 O at 2.06–2.10 Å
Mn ×2; neighbours 6 O at 2.10–2.20 Å
P ×2; neighbours 4 O at 1.49–1.55 Å
P ×2; neighbours 4 O at 1.49–1.55 Å
P ×2; neighbours 4 O at 1.53 Å
P ×2; neighbours 4 O at 1.49–1.56 Å
P ×2; neighbours 4 O at 1.49–1.56 Å
P ×2; neighbours 4 O at 1.50–1.57 Å
O ×2; neighbours 1 P at 1.54 Å, 1 Zr at 2.07 Å, 2 Cs at 3.08–3.66 Å
O ×2; neighbours 1 P at 1.55 Å, 1 Zr at 2.10 Å, 3 Cs at 3.13–3.39 Å
O ×2; neighbours 1 P at 1.49 Å, 1 Mn at 2.20 Å, 3 Cs at 3.03–3.58 Å
O ×2; neighbours 1 P at 1.56 Å, 1 Zr at 2.06 Å, 3 Cs at 3.13–3.78 Å
O ×2; neighbours 1 P at 1.55 Å, 1 Zr at 2.05 Å, 2 Cs at 3.12–3.71 Å
O ×2; neighbours 1 P at 1.53 Å, 1 Zr at 2.10 Å, 2 Cs at 3.07–3.74 Å
O ×2; neighbours 1 P at 1.55 Å, 1 Zr at 2.07 Å, 2 Cs at 3.06–3.63 Å
O ×2; neighbours 1 P at 1.54 Å, 1 Zr at 2.06 Å, 2 Cs at 3.07–3.73 Å
O ×2; neighbours 1 P at 1.54 Å, 1 Zr at 2.10 Å, 3 Cs at 3.13–3.73 Å
O ×2; neighbours 1 P at 1.53 Å, 1 Zr at 2.13 Å, 3 Cs at 3.26–3.39 Å
O ×2; neighbours 1 P at 1.53 Å, 1 Zr at 2.11 Å, 2 Cs at 3.13–3.73 Å
O ×2; neighbours 1 P at 1.55 Å, 1 Zr at 2.10 Å, 3 Cs at 3.19–3.43 Å
O ×2; neighbours 1 P at 1.54 Å, 1 Zr at 2.08 Å, 2 Cs at 3.01–3.74 Å
O ×2; neighbours 1 P at 1.55 Å, 1 Zr at 2.10 Å, 3 Cs at 3.21–3.39 Å
O ×2; neighbours 1 P at 1.56 Å, 1 Zr at 2.06 Å, 3 Cs at 3.11–3.73 Å
O ×2; neighbours 1 P at 1.49 Å, 1 Mn at 2.16 Å, 3 Cs at 3.02–3.52 Å
O ×2; neighbours 1 P at 1.49 Å, 1 Mn at 2.17 Å, 2 Cs at 2.93–3.58 Å
O ×2; neighbours 1 P at 1.57 Å, 1 Zr at 2.04 Å, 2 Cs at 3.03–3.68 Å
O ×2; neighbours 1 P at 1.54 Å, 1 Zr at 2.07 Å, 2 Cs at 3.03–3.78 Å
O ×2; neighbours 1 P at 1.49 Å, 1 Mn at 2.17 Å, 2 Cs at 2.98–3.57 Å
O ×2; neighbours 1 P at 1.51 Å, 1 Mn at 2.15 Å, 3 Cs at 3.01–3.61 Å
O ×2; neighbours 1 P at 1.57 Å, 1 Zr at 2.06 Å, 3 Cs at 3.09–3.39 Å
O ×2; neighbours 1 P at 1.50 Å, 1 Mn at 2.10 Å, 2 Cs at 2.93–3.55 Å
O ×2; neighbours 1 P at 1.55 Å, 1 Zr at 2.09 Å, 3 Cs at 3.14–3.36 Å
Volume 547.9 Å³ per formula unit, formation energy -2.942 eV/atom

---

### ThGeO2
Space group P1 (No. 1), 16 atoms in the conventional cell
Cell: a = 6.325 Å, b = 7.231 Å, c = 7.273 Å, α = 103.33 °, β = 105.12 °, γ = 113.73 °
Th ×1; neighbours 7 O at 2.29–2.62 Å
Th ×1; neighbours 5 O at 2.26–2.45 Å, 1 Ge at 3.06 Å
Th ×1; neighbours 7 O at 2.31–2.77 Å
Th ×1; neighbours 6 O at 2.24–2.53 Å
Ge ×1; neighbours 1 O at 2.00 Å, 2 Ge at 2.40–2.56 Å, 1 Th at 3.06 Å
Ge ×1; neighbours 1 O at 1.94 Å, 2 Ge at 2.40–2.48 Å
Ge ×1; neighbours 1 O at 1.97 Å, 1 Ge at 2.56 Å
Ge ×1; neighbours 1 O at 1.96 Å, 1 Ge at 2.48 Å
O ×1; neighbours 1 Ge at 2.00 Å, 3 Th at 2.31–2.77 Å
O ×1; neighbours 1 Ge at 1.94 Å, 3 Th at 2.34–2.62 Å
O ×1; neighbours 3 Th at 2.24–2.38 Å
O ×1; neighbours 3 Th at 2.26–2.34 Å
O ×1; neighbours 3 Th at 2.29–2.36 Å
O ×1; neighbours 4 Th at 2.39–2.53 Å
O ×1; neighbours 1 Ge at 1.96 Å, 3 Th at 2.45–2.48 Å
O ×1; neighbours 1 Ge at 1.97 Å, 3 Th at 2.43–2.51 Å
Volume 68.0 Å³ per formula unit, formation energy -2.594 eV/atom

---

### NaTa2Si2PO12
Space group Cc (No. 9), 72 atoms in the conventional cell
Cell: a = 15.153 Å, b = 8.741 Å, c = 8.979 Å, β = 124.68 °
Na ×4; neighbours 6 O at 2.43–2.55 Å
Ta ×4; neighbours 6 O at 1.90–2.02 Å
Ta ×4; neighbours 6 O at 1.88–2.07 Å
Si ×4; neighbours 4 O at 1.61 Å
Si ×4; neighbours 4 O at 1.60–1.62 Å
P ×4; neighbours 4 O at 1.52 Å
O ×4; neighbours 1 Si at 1.62 Å, 1 Ta at 1.90 Å
O ×4; neighbours 1 Si at 1.61 Å, 1 Ta at 1.92 Å
O ×4; neighbours 1 P at 1.53 Å, 1 Ta at 1.99 Å
O ×4; neighbours 1 P at 1.52 Å, 1 Ta at 2.04 Å
O ×4; neighbours 1 Si at 1.62 Å, 1 Ta at 1.88 Å
O ×4; neighbours 1 Si at 1.61 Å, 1 Ta at 1.90 Å
O ×4; neighbours 1 P at 1.53 Å, 1 Ta at 2.02 Å, 1 Na at 2.55 Å
O ×4; neighbours 1 Si at 1.60 Å, 1 Ta at 1.98 Å, 1 Na at 2.43 Å
O ×4; neighbours 1 Si at 1.61 Å, 1 Ta at 1.96 Å, 1 Na at 2.45 Å
O ×4; neighbours 1 Si at 1.61 Å, 1 Ta at 1.96 Å, 1 Na at 2.43 Å
O ×4; neighbours 1 Si at 1.62 Å, 1 Ta at 1.93 Å, 1 Na at 2.49 Å
O ×4; neighbours 1 P at 1.52 Å, 1 Ta at 2.07 Å, 1 Na at 2.52 Å
Volume 244.5 Å³ per formula unit, formation energy -2.976 eV/atom

---

### Li5V3P8O29
Space group P1 (No. 1), 90 atoms in the conventional cell
Cell: a = 9.524 Å, b = 9.537 Å, c = 13.966 Å, α = 92.06 °, β = 91.06 °, γ = 119.66 °
Li: neighbours 4 to 5 O at 1.82–2.42 Å
V: neighbours 6 O at 1.77–2.04 Å
P: neighbours 4 O at 1.46–1.60 Å
O: neighbours 1 to 2 P at 1.46–1.60 Å, 0 to 3 Li at 1.82–2.42 Å, 0 to 1 V at 1.77–2.04 Å
Volume 550.3 Å³ per formula unit, formation energy -2.478 eV/atom